Mixtures of solids and their lowest-energy products at 0 K (calculated)

Dy2Se3 + Rh2Se3: no products of lower energy found
3 Tl2Te + 2 Lu → 6 Tl + Lu2Te3   -542 ± 40 kJ/mol
ReO2 + ZnO: no products of lower energy found
NiCl2 + ZrCl4: no products of lower energy found
TiS2 + La2S3: no products of lower energy found
3 PbF4 + 4 Tl → 3 PbF2 + 3 TlF + TlF3   -1022 ± 40 kJ/mol
Dy2S3 + 2 Pr → Dy + DyS + 2 PrS   -197 ± 20 kJ/mol
2 BCl3 + 3 Pb → 2 B + 3 PbCl2   -187 ± 20 kJ/mol


PmI3 + Pb: no products of lower energy found
3 SnBr2 + 2 Tl = Sn + TlBr + TlSn2Br5   -109 ± 20 kJ/mol
HgO + Tl2O3: no products of lower energy found
HfF4 + 4 K = Hf + 4 KF   -331 ± 17 kJ/mol
PbF4 + SbF5: no products of lower energy found
5 PuF4 + Ta = 5 PuF3 + TaF5   -693 ± 50 kJ/mol


Ho2Te3 + SnTe: no products of lower energy found

MoCl6 + Tc = MoCl3 + TcCl3
Formation energies (kJ/mol): MoCl6 -522; Tc 0; MoCl3 -415; TcCl3 -311.
ΔE = 1×(-415) + 1×(-311) − 1×(-522) − 1×(0) = -204 ± 15 kJ/mol